## Crystal structure (calculated, ±0.03 eV/atom)

Li5Ni5Mn2O12
Space group P1 (No. 1), 24 atoms in the conventional cell
Cell: a = 4.932 Å, b = 4.986 Å, c = 9.616 Å, α = 85.39 °, β = 79.18 °, γ = 61.05 °
Li ×1 at 0.3386 0.8310 0.7501
Li ×1 at 0.1572 0.1755 0.2497
Li ×1 at 0.8387 0.8280 0.2550
Li ×1 at 0.6713 0.1602 0.7469
Li ×1 at 0.0844 0.8294 0.5011
Mn ×1 at 0.7554 0.5008 0.4996
Mn ×1 at 0.2477 0.5039 0.0000
Ni ×1 at 0.9143 0.1684 0.0004
Ni ×1 at 0.4869 0.5116 0.2535
Ni ×1 at 0.0042 0.5008 0.7474
Ni ×1 at 0.5802 0.8403 1.0000
Ni ×1 at 0.4216 0.1616 0.4987
O ×1 at 0.7611 0.1951 0.3837
O ×1 at 0.0474 0.1869 0.6108
O ×1 at 0.6109 0.5001 0.8824
O ×1 at 0.8818 0.5082 0.1175
O ×1 at 0.4818 0.8202 0.3898
O ×1 at 0.7119 0.8025 0.6193
O ×1 at 0.2875 0.1930 0.8823
O ×1 at 0.5119 0.2016 0.1177
O ×1 at 0.1110 0.4909 0.3816
O ×1 at 0.4044 0.4647 0.6120
O ×1 at 0.9825 0.8094 0.8810
O ×1 at 0.2073 0.8160 0.1196
Volume 203.2 Å³ per formula unit, formation energy -1.764 eV/atom

---

## Crystal structures (±1.2 kcal/mol per atom)

### Nd3HfSb5
Space group P6_3/mcm (No. 193), 18 atoms in the conventional cell
Cell: a = 9.368 Å, c = 6.220 Å
Nd ×6 at 0.0000 0.3829 0.7500
Hf ×2 at 0.0000 0.0000 0.5000
Sb ×6 at 0.0000 0.7369 0.7500
Sb ×4 at 0.6667 0.3333 0.5000
Volume 236.4 Å³ per formula unit, formation energy -240 kcal/mol

### Na7Ca3Ti3Ta7O30
Space group P1 (No. 1), 100 atoms in the conventional cell
Cell: a = 5.418 Å, b = 5.482 Å, c = 38.678 Å, α = 90.15 °, β = 90.04 °, γ = 90.24 °
Na: neighbours 8 to 10 O at 2.33–3.05 Å
Ca: neighbours 10 O at 2.32–3.14 Å
Ta: neighbours 6 O at 1.91–2.05 Å
Ti: neighbours 6 O at 1.80–2.15 Å
O: neighbours 0 to 2 Ti at 1.80–2.15 Å, 1 to 3 Na at 2.33–3.05 Å, 0 to 2 Ca at 2.32–3.14 Å, 0 to 2 Ta at 1.91–2.05 Å
Volume 574.3 Å³ per formula unit, formation energy -3525 kcal/mol

### ScSn3
Space group I4/mmm (No. 139), 8 atoms in the conventional cell
Cell: a = 4.332 Å, c = 10.082 Å
Sc ×2 at 0.0000 0.0000 0.0000
Sn ×4 at 0.5000 0.0000 0.7500
Sn ×2 at 0.5000 0.5000 0.0000
Volume 94.6 Å³ per formula unit, formation energy -27 kcal/mol